# Crystal structure (calculated, ±0.7 kcal/mol per atom)

Co2CuCr8FeS16
Space group R3m (No. 160), 84 atoms in the conventional cell
Cell: a = 6.998 Å, c = 34.284 Å
Cr ×3 at 0.3333 0.6667 0.9188
Cr ×3 at 0.0000 0.0000 0.7494
Cr ×9 at 0.4980 0.5020 0.9997
Cr ×9 at 0.1651 0.8349 0.8332
Fe ×3 at 0.6667 0.3333 0.8959
Co ×3 at 0.6667 0.3333 0.7708
Co ×3 at 0.3333 0.6667 0.7290
Cu ×3 at 0.0000 0.0000 0.9374
S ×3 at 0.0000 0.0000 0.8707
S ×3 at 0.6667 0.3333 0.7043
S ×9 at 0.1771 0.8229 0.9599
S ×9 at 0.8448 0.1552 0.7929
S ×3 at 0.6667 0.3333 0.9624
S ×3 at 0.3333 0.6667 0.7960
S ×9 at 0.4887 0.5113 0.8738
S ×9 at 0.1555 0.8445 0.7067
Volume 484.6 Å³ per formula unit, formation energy -531 kcal/mol

# Crystal structures (±0.05 eV/atom)

### Li4Co3Cr3Fe2O16
Space group Cm (No. 8), 56 atoms in the conventional cell
Cell: a = 9.757 Å, b = 5.675 Å, c = 9.332 Å, β = 90.31 °
Li ×2 at 0.6687 0.0000 0.8929; neighbours 4 O at 1.89–1.95 Å
Li ×2 at 0.9953 0.0000 0.9957; neighbours 4 O at 1.73–1.92 Å
Li ×2 at 0.9950 0.0000 0.4982; neighbours 4 O at 1.73–1.89 Å
Li ×2 at 0.3343 0.0000 0.3979; neighbours 4 O at 1.89–1.94 Å
Cr ×4 at 0.5851 0.2460 0.2135; neighbours 6 O at 1.88–1.93 Å
Cr ×2 at 0.1690 0.0000 0.7125; neighbours 6 O at 1.89–1.92 Å
Fe ×2 at 0.6688 0.0000 0.4954; neighbours 6 O at 1.93–2.11 Å
Fe ×2 at 0.3367 0.0000 0.9878; neighbours 6 O at 1.99–2.06 Å
Co ×2 at 0.8296 0.0000 0.2144; neighbours 6 O at 1.88–1.95 Å
Co ×4 at 0.4143 0.2455 0.7140; neighbours 6 O at 1.88–1.94 Å
O ×4 at 0.5823 0.2593 0.6046; neighbours 1 Li at 1.89 Å, 1 Cr at 1.89 Å, 1 Co at 1.94 Å, 1 Fe at 1.98 Å
O ×2 at 0.5172 0.0000 0.3327; neighbours 1 Li at 1.89 Å, 2 Cr at 1.91 Å, 1 Fe at 2.11 Å
O ×2 at 0.6678 0.0000 0.1021; neighbours 1 Co at 1.89 Å, 2 Cr at 1.92 Å, 1 Li at 1.95 Å
O ×2 at 0.9983 0.0000 0.3130; neighbours 1 Li at 1.73 Å, 1 Co at 1.88 Å, 2 Cr at 1.91 Å
O ×2 at 0.9969 0.0000 0.8105; neighbours 1 Li at 1.73 Å, 2 Co at 1.88 Å, 1 Cr at 1.92 Å
O ×4 at 0.7402 0.2236 0.3336; neighbours 1 Cr at 1.88 Å, 1 Co at 1.90 Å, 1 Li at 1.91 Å, 1 Fe at 2.10 Å
O ×2 at 0.1631 0.0000 0.1041; neighbours 1 Li at 1.92 Å, 2 Cr at 1.93 Å, 1 Fe at 2.02 Å
O ×2 at 0.8372 0.0000 0.6050; neighbours 1 Li at 1.84 Å, 2 Co at 1.92 Å, 1 Fe at 1.93 Å
O ×4 at 0.2586 0.2225 0.8334; neighbours 1 Li at 1.89 Å, 1 Co at 1.89 Å, 1 Cr at 1.90 Å, 1 Fe at 2.06 Å
O ×2 at 0.3356 0.0000 0.6056; neighbours 2 Co at 1.88 Å, 1 Cr at 1.91 Å, 1 Li at 1.94 Å
O ×4 at 0.4216 0.2549 0.1053; neighbours 1 Li at 1.87 Å, 1 Cr at 1.88 Å, 1 Co at 1.95 Å, 1 Fe at 1.99 Å
O ×2 at 0.4822 0.0000 0.8314; neighbours 2 Co at 1.89 Å, 1 Li at 1.91 Å, 1 Fe at 2.04 Å
Volume 258.4 Å³ per formula unit, formation energy -1.806 eV/atom

---

### CrFeCoNi
Space group Pm (No. 6), 8 atoms in the conventional cell
Cell: a = 4.368 Å, b = 4.035 Å, c = 5.032 Å, β = 90.16 °
Cr ×1 at 0.3029 0.5000 0.3723; neighbours 4 Fe at 2.47–2.57 Å, 4 Co at 2.49 Å, 4 Ni at 2.50–2.53 Å
Cr ×1 at 0.6297 0.0000 0.8759; neighbours 4 Fe at 2.49–2.57 Å, 4 Co at 2.49–2.55 Å, 4 Ni at 2.49 Å
Fe ×1 at 0.1373 0.0000 0.6174; neighbours 4 Cr at 2.47–2.57 Å, 2 Ni at 2.50 Å, 4 Co at 2.50–2.53 Å, 4 Fe at 2.52–3.51 Å
Fe ×1 at 0.7936 0.5000 0.6250; neighbours 2 Co at 2.49 Å, 4 Cr at 2.49–2.57 Å, 4 Fe at 2.52–3.51 Å, 4 Ni at 2.52 Å
Co ×1 at 0.6375 0.0000 0.3700; neighbours 2 Ni at 2.47 Å, 4 Fe at 2.49–2.52 Å, 4 Cr at 2.49–2.55 Å, 2 Co at 2.49–2.54 Å
Co ×1 at 0.1301 0.0000 0.1210; neighbours 4 Ni at 2.47 Å, 2 Co at 2.49–2.54 Å, 4 Cr at 2.50 Å, 2 Fe at 2.50–2.53 Å
Ni ×1 at 0.8027 0.5000 0.1251; neighbours 4 Co at 2.47 Å, 4 Cr at 2.49–2.52 Å, 2 Ni at 2.50–2.54 Å, 2 Fe at 2.52 Å
Ni ×1 at 0.2956 0.5000 0.8753; neighbours 2 Co at 2.48 Å, 4 Cr at 2.49–2.53 Å, 4 Fe at 2.50–2.53 Å, 2 Ni at 2.50–2.54 Å
Volume 44.3 Å³ per formula unit, formation energy 0.040 eV/atom